Crystal structures (calculated, from a machine-learned potential, ±1.5 kcal/mol per atom)

### K4ZnO3
Space group P-1 (No. 2), 32 atoms in the conventional cell
Cell: a = 6.906 Å, b = 8.739 Å, c = 10.949 Å, α = 77.77 °, β = 89.14 °, γ = 70.17 °
K ×2 at 0.6281 0.0829 0.8842; neighbours 5 O at 2.61–3.36 Å
K ×2 at 0.2214 0.3440 0.0124; neighbours 5 O at 2.66–3.40 Å
K ×2 at 0.8412 0.1243 0.3795; neighbours 5 O at 2.63–3.32 Å
K ×2 at 0.3109 0.6463 0.4142; neighbours 4 O at 2.64–2.77 Å
K ×2 at 0.1060 0.1351 0.7926; neighbours 5 O at 2.65–3.17 Å
K ×2 at 0.3843 0.0897 0.3294; neighbours 5 O at 2.57–3.49 Å
K ×2 at 0.0239 0.4422 0.2953; neighbours 5 O at 2.77–2.97 Å
K ×2 at 0.4898 0.5326 0.8008; neighbours 4 O at 2.57–2.94 Å
Zn ×2 at 0.8339 0.2300 0.0608; neighbours 3 O at 1.90–1.92 Å
Zn ×2 at 0.7127 0.7192 0.4411; neighbours 3 O at 1.89–1.91 Å
O ×2 at 0.6403 0.6895 0.2825; neighbours 1 Zn at 1.91 Å, 7 K at 2.61–3.49 Å
O ×2 at 0.9265 0.8005 0.4667; neighbours 1 Zn at 1.89 Å, 6 K at 2.65–3.14 Å
O ×2 at 0.5561 0.6797 0.5811; neighbours 1 Zn at 1.90 Å, 6 K at 2.57–2.97 Å
O ×2 at 0.8539 0.3627 0.9026; neighbours 1 Zn at 1.90 Å, 6 K at 2.57–3.36 Å
O ×2 at 0.6040 0.1588 0.1080; neighbours 1 Zn at 1.92 Å, 7 K at 2.66–3.32 Å
O ×2 at 0.9430 0.8324 0.8171; neighbours 1 Zn at 1.91 Å, 6 K at 2.60–3.17 Å
Volume 151.6 Å³ per formula unit, formation energy −268 kcal/mol

---

### AgCu4As3O12
Space group C2/c (No. 15), 80 atoms in the conventional cell
Cell: a = 12.012 Å, b = 12.407 Å, c = 7.250 Å, β = 118.01 °
Cu ×8 at 0.2799 0.3431 0.8624; neighbours 6 O at 1.93–2.43 Å
Cu ×4 at 0.0000 0.2648 0.2500; neighbours 6 O at 1.96–2.47 Å
Cu ×4 at 0.0000 0.5042 0.2500; neighbours 4 O at 1.91 Å
Ag ×4 at 0.0000 0.0106 0.7500; neighbours 6 O at 2.49–2.71 Å
As ×8 at 0.2726 0.3817 0.3786; neighbours 4 O at 1.67–1.71 Å
As ×4 at 0.0000 0.7229 0.2500; neighbours 4 O at 1.67–1.73 Å
O ×8 at 0.0438 0.2039 0.9662; neighbours 1 As at 1.67 Å, 2 Cu at 1.97–2.47 Å
O ×8 at 0.7208 0.6931 0.8081; neighbours 1 As at 1.67 Å, 2 Cu at 1.96–2.43 Å
O ×8 at 0.8540 0.8319 0.6217; neighbours 1 As at 1.68 Å, 2 Cu at 1.96–2.31 Å, 1 Ag at 2.71 Å
O ×8 at 0.1035 0.3769 0.7590; neighbours 1 As at 1.73 Å, 2 Cu at 1.91–1.93 Å
O ×8 at 0.3311 0.5047 0.3803; neighbours 1 As at 1.68 Å, 1 Cu at 1.97 Å, 2 Ag at 2.49–2.62 Å
O ×8 at 0.8823 0.3887 0.1771; neighbours 1 As at 1.71 Å, 2 Cu at 1.91–1.99 Å
Volume 238.5 Å³ per formula unit, formation energy −542 kcal/mol

---

### MgBi4V2O11
Space group P1 (No. 1), 18 atoms in the conventional cell
Cell: a = 5.659 Å, b = 6.168 Å, c = 7.953 Å, α = 96.20 °, β = 104.73 °, γ = 93.52 °
Mg ×1 at 0.2471 0.7816 0.2020; neighbours 4 O at 1.94–2.02 Å
V ×1 at 0.5001 0.4431 0.9868; neighbours 4 O at 1.70–1.78 Å
V ×1 at 0.9724 0.0435 0.9674; neighbours 5 O at 1.80–2.12 Å
Bi ×1 at 0.8785 0.4408 0.7073; neighbours 7 O at 2.17–2.78 Å
Bi ×1 at 0.7721 0.9419 0.4530; neighbours 6 O at 2.17–2.79 Å
Bi ×1 at 0.3587 0.8838 0.7115; neighbours 6 O at 2.11–2.85 Å
Bi ×1 at 0.2290 0.3525 0.3798; neighbours 5 O at 2.09–2.90 Å
O ×1 at 0.0035 0.6800 0.5608; neighbours 4 Bi at 2.17–2.90 Å
O ×1 at 0.1087 0.2162 0.5780; neighbours 4 Bi at 2.10–2.72 Å
O ×1 at 0.7438 0.2913 0.0138; neighbours 2 V at 1.70–2.12 Å
O ×1 at 0.7710 0.0172 0.7262; neighbours 1 V at 1.95 Å, 3 Bi at 2.17–2.67 Å
O ×1 at 0.5380 0.6415 0.1600; neighbours 1 V at 1.70 Å, 1 Mg at 1.99 Å, 1 Bi at 2.79 Å
O ×1 at 0.4101 0.7936 0.4606; neighbours 1 Mg at 2.02 Å, 3 Bi at 2.11–2.79 Å
O ×1 at 0.5946 0.2883 0.4700; neighbours 3 Bi at 2.09–2.42 Å
O ×1 at 0.2307 0.2794 0.9627; neighbours 2 V at 1.73–2.01 Å, 1 Bi at 2.78 Å
O ×1 at 0.4910 0.5678 0.7936; neighbours 1 V at 1.78 Å, 2 Bi at 2.23–2.60 Å
O ×1 at 0.0943 0.0520 0.2233; neighbours 1 Mg at 1.94 Å, 1 V at 1.97 Å, 1 Bi at 2.10 Å
O ×1 at 0.0822 0.7764 0.9500; neighbours 1 V at 1.80 Å, 1 Mg at 1.98 Å, 2 Bi at 2.66–2.85 Å
Volume 265.8 Å³ per formula unit, formation energy −715 kcal/mol

---

### Li4Mn3CrO8
Space group C2/m (No. 12), 32 atoms in the conventional cell
Cell: a = 10.445 Å, b = 5.661 Å, c = 5.743 Å, β = 122.88 °
Li ×2 at 0.0000 0.5000 0.0000; neighbours 6 O at 2.06–2.36 Å
Li ×4 at 0.7500 0.7500 0.5000; neighbours 6 O at 2.10–2.17 Å
Li ×2 at 0.5000 0.5000 0.0000; neighbours 6 O at 2.11–2.15 Å
Mn ×4 at 0.7500 0.2500 0.0000; neighbours 6 O at 1.92–2.23 Å
Mn ×2 at 0.5000 0.0000 0.5000; neighbours 6 O at 1.92–2.24 Å
Cr ×2 at 0.5000 0.5000 0.5000; neighbours 6 O at 1.98–2.03 Å
O ×4 at 0.7552 0.0000 0.7798; neighbours 3 Mn at 1.92–2.24 Å, 3 Li at 2.12–2.15 Å
O ×8 at 0.5033 0.2433 0.2700; neighbours 2 Mn at 1.92–2.23 Å, 1 Cr at 1.98 Å, 3 Li at 2.06–2.17 Å
O ×4 at 0.7312 0.5000 0.7496; neighbours 2 Mn at 1.95 Å, 1 Cr at 2.03 Å, 3 Li at 2.10–2.36 Å
Volume 142.6 Å³ per formula unit, formation energy −827 kcal/mol

---

### PaAu2In
Space group Fm-3m (No. 225), 16 atoms in the conventional cell
Cell: a = 6.944 Å
Pa ×4 at 0.0000 0.0000 0.0000; neighbours 8 Au at 3.01 Å, 6 In at 3.47 Å, 12 Pa at 4.91 Å
In ×4 at 0.0000 0.0000 0.5000; neighbours 8 Au at 3.01 Å, 6 Pa at 3.47 Å
Au ×8 at 0.2500 0.7500 0.7500; neighbours 4 In at 3.01 Å, 4 Pa at 3.01 Å
Volume 83.7 Å³ per formula unit, formation energy −43 kcal/mol

---

### Li3GaF6
Space group Fm-3m (No. 225), 40 atoms in the conventional cell
Cell: a = 7.533 Å
Li ×8 at 0.7500 0.7500 0.2500
Li ×4 at 0.0000 0.5000 0.0000; neighbours 6 F at 1.91 Å
Ga ×4 at 0.5000 0.0000 0.5000; neighbours 6 F at 1.86 Å
F ×24 at 0.0000 0.5000 0.7464; neighbours 1 Ga at 1.86 Å, 1 Li at 1.91 Å
Volume 106.9 Å³ per formula unit, formation energy −674 kcal/mol
Same arrangement of atoms: Na3DyCl6, Na3GaBr6, Na3AuF6, Li3InF6

---

### Tl5Se3
Space group P4/ncc (No. 130), 32 atoms in the conventional cell, origin choice 2
Cell: a = 8.493 Å, c = 11.997 Å
Tl ×16 at 0.8818 0.0841 0.5941; neighbours 5 Se at 2.97–3.69 Å
Tl ×4 at 0.7500 0.7500 0.2758; neighbours 6 Se at 2.93–3.21 Å
Se ×4 at 0.7500 0.7500 0.5199; neighbours 10 Tl at 2.93–3.69 Å
Se ×8 at 0.5906 0.0906 0.7500; neighbours 8 Tl at 2.97–3.34 Å
Volume 216.3 Å³ per formula unit, formation energy −57 kcal/mol

---

### Cs2Ga3As5O18
Space group C2/c (No. 15), 112 atoms in the conventional cell
Cell: a = 27.027 Å, b = 5.044 Å, c = 12.447 Å, β = 94.19 °
Cs ×8 at 0.6279 0.0536 0.3488; neighbours 16 O at 2.95–4.05 Å
Ga ×8 at 0.8014 0.9297 0.8853; neighbours 5 O at 1.87–1.94 Å
Ga ×4 at 0.0000 0.5000 0.5000; neighbours 6 O at 1.93–2.00 Å
As ×8 at 0.9306 0.9980 0.4151; neighbours 4 O at 1.64–1.78 Å
As ×8 at 0.7285 0.4277 0.8731; neighbours 4 O at 1.68 Å
As ×4 at 0.0000 0.7504 0.7500; neighbours 4 O at 1.64–1.72 Å
O ×8 at 0.9607 0.8166 0.0089; neighbours 1 As at 1.66 Å, 1 Ga at 1.93 Å, 1 Cs at 3.35 Å
O ×8 at 0.7848 0.4297 0.3824; neighbours 1 As at 1.68 Å, 1 Ga at 1.87 Å, 2 Cs at 3.90–3.95 Å
O ×8 at 0.8731 0.0990 0.3904; neighbours 1 As at 1.64 Å, 1 Ga at 1.94 Å, 3 Cs at 3.69–4.05 Å
O ×8 at 0.6888 0.5120 0.9650; neighbours 1 As at 1.68 Å, 1 Ga at 1.89 Å, 2 Cs at 3.04–3.55 Å
O ×8 at 0.7376 0.0995 0.8813; neighbours 1 As at 1.68 Å, 1 Ga at 1.92 Å, 1 Cs at 3.06 Å
O ×8 at 0.5620 0.8242 0.5625; neighbours 1 As at 1.66 Å, 1 Ga at 2.00 Å, 2 Cs at 3.50–3.92 Å
O ×8 at 0.8065 0.9892 0.2385; neighbours 1 As at 1.68 Å, 1 Ga at 1.89 Å, 2 Cs at 3.07–3.56 Å
O ×8 at 0.9781 0.4205 0.1449; neighbours 1 As at 1.64 Å, 1 Ga at 1.98 Å, 1 Cs at 2.95 Å
O ×8 at 0.9534 0.9565 0.7857; neighbours 2 As at 1.72–1.78 Å, 2 Cs at 3.63–3.70 Å
Volume 423.1 Å³ per formula unit, formation energy −1178 kcal/mol